Relaxed crystal structures (calculated, machine-learned potential, ±5 kJ/mol per atom)

Tl3Cu4Pb3As8S20
Space group P1 (No. 1), 38 atoms in the conventional cell
Cell: a = 7.449 Å, b = 9.264 Å, c = 13.924 Å, α = 76.87 °, β = 78.90 °, γ = 71.12 °
Tl ×1; neighbours 7 S at 2.94–3.54 Å
Tl ×1; neighbours 7 S at 2.96–3.61 Å
Tl ×1; neighbours 7 S at 2.58–3.43 Å
Cu ×1; neighbours 4 S at 2.30–2.37 Å
Cu ×1; neighbours 3 S at 2.21–2.30 Å
Cu ×1; neighbours 3 S at 2.25–2.27 Å
Cu ×1; neighbours 4 S at 2.28–2.39 Å
As ×1; neighbours 3 S at 2.17–2.34 Å
As ×1; neighbours 3 S at 2.26–2.32 Å
As ×1; neighbours 3 S at 2.22–2.31 Å
As ×1; neighbours 3 S at 2.20–2.33 Å
As ×1; neighbours 3 S at 2.22–2.30 Å
As ×1; neighbours 3 S at 2.22–2.28 Å
As ×1; neighbours 3 S at 2.19–2.27 Å
As ×1; neighbours 3 S at 2.22–2.30 Å
Pb ×1; neighbours 7 S at 2.70–3.35 Å
Pb ×1; neighbours 4 S at 2.72–3.29 Å
Pb ×1; neighbours 4 S at 2.64–3.25 Å
S ×1; neighbours 1 As at 2.17 Å, 1 Pb at 2.84 Å, 1 Tl at 3.20 Å
S ×1; neighbours 2 Cu at 2.27–2.30 Å, 1 As at 2.28 Å, 1 Pb at 3.09 Å
S ×1; neighbours 1 As at 2.26 Å, 1 Cu at 2.30 Å, 2 Tl at 2.94–3.13 Å
S ×1; neighbours 1 As at 2.28 Å, 1 Cu at 2.37 Å, 1 Pb at 2.82 Å, 1 Tl at 3.28 Å
S ×1; neighbours 1 As at 2.32 Å, 1 Tl at 2.58 Å, 1 Pb at 2.72 Å
S ×1; neighbours 2 As at 2.30 Å, 2 Pb at 3.10–3.25 Å
S ×1; neighbours 2 As at 2.27–2.33 Å, 2 Pb at 3.29–3.35 Å
S ×1; neighbours 1 As at 2.26 Å, 2 Cu at 2.28–2.35 Å, 1 Tl at 3.45 Å
S ×1; neighbours 1 As at 2.20 Å, 1 Cu at 2.27 Å, 1 Pb at 3.24 Å, 1 Tl at 3.29 Å
S ×1; neighbours 1 As at 2.22 Å, 1 Cu at 2.25 Å, 2 Tl at 2.96–3.11 Å
S ×1; neighbours 1 Cu at 2.27 Å, 1 As at 2.28 Å, 2 Pb at 2.87 Å
S ×1; neighbours 1 As at 2.22 Å, 2 Tl at 2.59–3.54 Å
S ×1; neighbours 1 As at 2.26 Å, 2 Cu at 2.33–2.39 Å, 1 Tl at 3.49 Å
S ×1; neighbours 2 As at 2.24–2.27 Å, 2 Tl at 3.43–3.61 Å
S ×1; neighbours 2 As at 2.22–2.34 Å, 2 Tl at 3.15–3.34 Å
S ×1; neighbours 1 As at 2.19 Å, 1 Pb at 2.70 Å, 1 Tl at 3.10 Å
S ×1; neighbours 1 As at 2.27 Å, 1 Cu at 2.35 Å, 1 Tl at 2.60 Å
S ×1; neighbours 1 As at 2.30 Å, 1 Cu at 2.33 Å, 2 Pb at 2.77–2.82 Å
S ×1; neighbours 1 Cu at 2.21 Å, 1 As at 2.29 Å, 2 Tl at 2.62–3.46 Å
S ×1; neighbours 1 As at 2.22 Å, 1 Pb at 2.64 Å, 1 Tl at 3.27 Å
Volume 877.9 Å³ per formula unit, formation energy -831 kJ/mol

---

Pr2CuAs3
Space group Cm (No. 8), 12 atoms in the conventional cell
Cell: a = 16.230 Å, b = 4.101 Å, c = 4.116 Å, β = 93.05 °
Pr ×2; neighbours 2 Cu at 2.91–3.05 Å, 9 As at 2.95–3.69 Å, 6 Pr at 4.10–4.40 Å
Pr ×2; neighbours 7 As at 3.03–3.55 Å, 2 Cu at 3.04 Å, 6 Pr at 4.10–4.40 Å
Cu ×2; neighbours 4 As at 2.44 Å, 4 Pr at 2.91–3.05 Å
As ×2; neighbours 2 Cu at 2.44 Å, 5 Pr at 3.03–3.49 Å
As ×2; neighbours 2 Cu at 2.44 Å, 1 As at 2.56 Å, 5 Pr at 2.95–3.55 Å
As ×2; neighbours 1 As at 2.56 Å, 6 Pr at 3.01–3.69 Å
Volume 136.8 Å³ per formula unit, formation energy -622 kJ/mol